## Relaxed crystal structure (computed, from a machine-learned potential, ±3 kJ/mol per atom)

TlAgSe
Space group Pnma (No. 62), 12 atoms in the conventional cell
Cell: a = 8.200 Å, b = 4.622 Å, c = 7.487 Å
Tl ×4 at 0.4996 0.7500 0.6776
Ag ×4 at 0.1693 0.2500 0.5836
Se ×4 at 0.6816 0.7500 0.1039
Volume 70.9 Å³ per formula unit, formation energy -75 kJ/mol